# Lowest-energy products of mixtures of solids, 0 K (computed)

TlF + RhF3: no products of lower energy found
SiI4 + AgI: no products of lower energy found
TiS2 + K2S ⟶ K2TiS3   -27 ± 3 kcal/mol
3 Hg2Br2 + 2 La ⟶ 6 Hg + 2 LaBr3   -286 ± 6 kcal/mol

* * *

TlF3 + 2 BaF2 → TlBa2F7   -0.59 ± 0.07 eV
3 PbO + 2 Cr → 3 Pb + Cr2O3   -4.99 ± 0.16 eV
XeF2 + 2 Li → Xe + 2 LiF   -11.28 ± 0.1 eV
SmF3 + CdF2: no products of lower energy found

* * *

TlF3 + 4 Ag -> 2 Ag2F + TlF   -19 ± 15 kJ/mol
Sm2Se3 + Pm2Se3: no products of lower energy found
CdSe + 2 K -> Cd + K2Se   -225 ± 15 kJ/mol
OsCl4 + YbCl3: no products of lower energy found
CaBr2 + Pm: no products of lower energy found
Li2S + Y: no products of lower energy found
RhBr3 + In -> Rh + InBr3   -180 ± 10 kJ/mol
IrCl3 + WCl4: no products of lower energy found
Rh2O3 + In2O3: no products of lower energy found
TiF4 + Au: no products of lower energy found

* * *

TlF + EuF3: no products of lower energy found

2 GdCl3 + 3 Nd -> 2 Gd + 3 NdCl2
Formation energies (eV): GdCl3 -10.53; Nd 0.00; Gd 0.00; NdCl2 -7.34.
ΔE = 2×(0.00) + 3×(-7.34) − 2×(-10.53) − 3×(0.00) = -0.96 ± 0.2 eV

* * *

# X3TlF6, X = K, Rb and Cs, space group Fm-3m (No. 225) (±0.03 eV per atom)

compound: K3TlF6, Rb3TlF6, Cs3TlF6
a (Å): 9.145, 9.425, 9.770
energy of formation (eV per formula unit): −25.53, −25.61, −25.91

* * *

# G2LiTlF6, G = Na, K, Rb and Cs, space group Fm-3m (No. 225) (±3 kJ/mol per atom)

compound	a (Å)	volume per formula unit (Å³)	energy of formation (kJ/mol)
Na2LiTlF6	8.135	134.6	−2408
K2LiTlF6	8.277	141.7	−2562
Rb2LiTlF6	8.414	148.9	−2572
Cs2LiTlF6	8.686	163.8	−2562